Relaxed crystal structures (computed, from a machine-learned potential, ±3 kJ/mol per atom)

Na14Y4Ti4Si9S3O48
Space group P1 (No. 1), 246 atoms in the conventional cell
Cell: a = 9.003 Å, b = 15.536 Å, c = 21.652 Å, α = 90.41 °, β = 90.18 °, γ = 90.47 °
Na: neighbours 5 to 8 O at 2.21–3.05 Å
Y: neighbours 6 to 8 O at 2.08–3.02 Å
Ti: neighbours 6 O at 1.76–2.54 Å
Si: neighbours 4 O at 1.59–1.70 Å
S: neighbours 4 O at 1.44–1.51 Å
O: neighbours 0 to 1 Si at 1.59–1.70 Å, 0 to 2 Y at 2.08–3.02 Å, 0 to 3 Na at 2.21–3.05 Å, 0 to 1 S at 1.44–1.51 Å, 0 to 1 Ti at 1.76–2.54 Å
Volume 1009.4 Å³ per formula unit, formation energy −22401 kJ/mol

---

Na3YTiSi2SO12
Space group Cc (No. 9), 80 atoms in the conventional cell
Cell: a = 15.002 Å, b = 9.217 Å, c = 9.365 Å, β = 125.62 °
Na ×4 at 0.3287 0.9190 0.3879; neighbours 7 O at 2.31–2.97 Å
Na ×4 at 0.1761 0.4368 0.1124; neighbours 7 O at 2.32–2.90 Å
Na ×4 at 0.2154 0.2092 0.4357; neighbours 5 O at 2.30–2.60 Å
Y ×4 at 0.6064 0.7400 0.6495; neighbours 6 O at 2.14–2.33 Å
Ti ×4 at 0.4035 0.2252 0.3787; neighbours 6 O at 1.85–2.69 Å
Si ×4 at 0.1585 0.1077 0.0409; neighbours 4 O at 1.59–1.70 Å
Si ×4 at 0.4986 0.0476 0.7470; neighbours 4 O at 1.59–1.67 Å
S ×4 at 0.8488 0.0687 0.4728; neighbours 4 O at 1.45–1.49 Å
O ×4 at 0.6832 0.6362 0.9001; neighbours 1 Si at 1.59 Å, 1 Y at 2.14 Å, 1 Na at 2.31 Å
O ×4 at 0.5617 0.9479 0.6945; neighbours 1 Si at 1.59 Å, 1 Y at 2.15 Å, 2 Na at 2.49–2.97 Å
O ×4 at 0.4621 0.6075 0.5477; neighbours 1 S at 1.46 Å, 1 Y at 2.16 Å
O ×4 at 0.3232 0.3987 0.0972; neighbours 1 S at 1.45 Å, 1 Na at 2.32 Å, 1 Ti at 2.69 Å
O ×4 at 0.4280 0.0603 0.2916; neighbours 1 Si at 1.67 Å, 1 Ti at 1.86 Å, 1 Na at 2.51 Å
O ×4 at 0.5363 0.3176 0.4728; neighbours 1 Si at 1.70 Å, 1 Ti at 1.85 Å, 1 Na at 2.90 Å
O ×4 at 0.7797 0.8473 0.8070; neighbours 1 S at 1.49 Å, 1 Y at 2.33 Å, 2 Na at 2.53–2.55 Å
O ×4 at 0.5780 0.8507 0.4117; neighbours 1 Si at 1.59 Å, 1 Y at 2.25 Å, 2 Na at 2.34–2.51 Å
O ×4 at 0.1743 0.0615 0.5892; neighbours 1 Si at 1.60 Å, 1 Y at 2.18 Å, 2 Na at 2.31–2.38 Å
O ×4 at 0.2465 0.1984 0.2228; neighbours 1 Si at 1.65 Å, 1 Ti at 1.93 Å, 3 Na at 2.30–2.88 Å
O ×4 at 0.4094 0.1400 0.5641; neighbours 1 Si at 1.67 Å, 1 Ti at 1.86 Å, 2 Na at 2.45–2.50 Å
O ×4 at 0.8316 0.9132 0.4266; neighbours 1 S at 1.48 Å, 1 Ti at 2.22 Å, 2 Na at 2.48–2.60 Å
Volume 263.2 Å³ per formula unit, formation energy −5328 kJ/mol

---

Na4Y2Ti2Si3S3O24
Space group P1 (No. 1), 114 atoms in the conventional cell
Cell: a = 8.868 Å, b = 8.880 Å, c = 22.918 Å, α = 89.17 °, β = 89.08 °, γ = 60.35 °
Na: neighbours 5 to 8 O at 2.24–3.03 Å
Y: neighbours 6 O at 2.07–2.41 Å
Ti: neighbours 5 to 6 O at 1.75–2.53 Å
Si: neighbours 4 O at 1.57–1.75 Å
S: neighbours 4 O at 1.44–1.50 Å
O: neighbours 0 to 1 Si at 1.57–1.75 Å, 0 to 1 Y at 2.07–2.41 Å, 0 to 3 Na at 2.24–3.03 Å, 0 to 1 S at 1.44–1.50 Å, 0 to 1 Ti at 1.75–2.53 Å
Volume 522.7 Å³ per formula unit, formation energy −9718 kJ/mol

---

Na6Zn3TiSi2S4O24
Space group P1 (No. 1), 120 atoms in the conventional cell
Cell: a = 8.731 Å, b = 8.908 Å, c = 21.596 Å, α = 90.88 °, β = 91.22 °, γ = 118.78 °
Na: neighbours 6 to 8 O at 2.20–3.04 Å
Ti: neighbours 6 O at 1.79–2.17 Å
Zn: neighbours 4 to 6 O at 1.88–2.34 Å
Si: neighbours 4 O at 1.59–1.70 Å
S: neighbours 4 O at 1.43–1.51 Å
O: neighbours 0 to 1 S at 1.43–1.51 Å, 0 to 1 Zn at 1.88–2.34 Å, 0 to 4 Na at 2.20–3.04 Å, 0 to 1 Si at 1.59–1.70 Å, 0 to 1 Ti at 1.79–2.17 Å
Volume 490.4 Å³ per formula unit, formation energy −8340 kJ/mol

---

Na6Zn2Ti6Si5S7O48
Space group P1 (No. 1), 222 atoms in the conventional cell
Cell: a = 8.620 Å, b = 14.878 Å, c = 21.890 Å, α = 89.68 °, β = 89.78 °, γ = 89.76 °
Na: neighbours 6 to 9 O at 2.23–3.01 Å
Ti: neighbours 6 O at 1.75–2.43 Å
Zn: neighbours 5 to 6 O at 1.88–2.32 Å
Si: neighbours 4 O at 1.55–1.71 Å
S: neighbours 4 O at 1.43–1.52 Å
O: neighbours 0 to 1 S at 1.43–1.52 Å, 0 to 1 Ti at 1.75–2.43 Å, 0 to 1 Si at 1.55–1.71 Å, 0 to 3 Na at 2.23–3.01 Å, 0 to 1 Zn at 1.88–2.32 Å
Volume 935.8 Å³ per formula unit, formation energy −17000 kJ/mol

---

Na6ZnTi7Si6S6O48
Space group P1 (No. 1), 222 atoms in the conventional cell
Cell: a = 8.634 Å, b = 15.011 Å, c = 21.715 Å, α = 89.74 °, β = 89.86 °, γ = 90.00 °
Na: neighbours 6 to 8 O at 2.22–2.95 Å
Ti: neighbours 6 O at 1.74–2.27 Å
Zn: neighbours 6 O at 1.94–2.25 Å
Si: neighbours 4 O at 1.56–1.68 Å
S: neighbours 4 O at 1.44–1.50 Å
O: neighbours 0 to 1 Si at 1.56–1.68 Å, 0 to 1 Ti at 1.74–2.27 Å, 0 to 1 S at 1.44–1.50 Å, 0 to 3 Na at 2.22–2.95 Å, 0 to 1 Zn at 1.94–2.25 Å
Volume 938.2 Å³ per formula unit, formation energy −18001 kJ/mol

---

Na2Zn2Ti6Si3S9O48
Space group P1 (No. 1), 210 atoms in the conventional cell
Cell: a = 8.452 Å, b = 14.661 Å, c = 21.995 Å, α = 90.17 °, β = 90.01 °, γ = 90.02 °
Na: neighbours 6 to 7 O at 2.27–2.91 Å
Ti: neighbours 6 O at 1.72–2.12 Å
Zn: neighbours 5 to 6 O at 1.87–2.20 Å
Si: neighbours 4 O at 1.55–1.69 Å
S: neighbours 4 O at 1.43–1.51 Å
O: neighbours 0 to 1 Si at 1.55–1.69 Å, 0 to 1 Zn at 1.87–2.20 Å, 0 to 1 Na at 2.27–2.91 Å, 0 to 1 Ti at 1.72–2.12 Å, 0 to 1 S at 1.43–1.51 Å
Volume 908.5 Å³ per formula unit, formation energy −15061 kJ/mol

---

Na14Zn5Ti3Si6S6O48
Space group P1 (No. 1), 246 atoms in the conventional cell
Cell: a = 8.842 Å, b = 15.572 Å, c = 21.460 Å, α = 90.97 °, β = 90.21 °, γ = 90.05 °
Na: neighbours 5 to 9 O at 2.18–3.04 Å
Ti: neighbours 6 O at 1.77–2.41 Å
Zn: neighbours 3 to 6 O at 1.86–2.33 Å
Si: neighbours 4 O at 1.57–1.73 Å
S: neighbours 4 O at 1.44–1.52 Å
O: neighbours 0 to 1 Si at 1.57–1.73 Å, 0 to 1 Zn at 1.86–2.33 Å, 0 to 4 Na at 2.18–3.04 Å, 0 to 1 S at 1.44–1.52 Å, 0 to 1 Ti at 1.77–2.41 Å
Volume 984.8 Å³ per formula unit, formation energy −18358 kJ/mol

---

Relaxed crystal structure

Na2Y8SiS11O48
Space group P1 (No. 1), 210 atoms in the conventional cell
Cell: a = 9.105 Å, b = 15.701 Å, c = 23.834 Å, α = 89.82 °, β = 89.91 °, γ = 90.00 °
Na: neighbours 5 to 6 O at 2.22–2.75 Å
Y: neighbours 6 O at 2.01–2.36 Å
Si: neighbours 4 O at 1.60–1.64 Å
S: neighbours 4 O at 1.45–1.49 Å
O: neighbours 0 to 1 S at 1.45–1.49 Å, 1 Y at 2.01–2.36 Å, 0 to 1 Na at 2.22–2.75 Å, 0 to 1 Si at 1.60–1.64 Å
Volume 1135.8 Å³ per formula unit, formation energy -16837 kJ/mol